# Li3FeCPO7 polymorphs (calculated, ±2 kcal/mol)

a) P2_1, 132.9 Å³ per formula unit, relative energy 3.0 kcal/mol; a = 4.949 Å, b = 6.472 Å, c = 8.300 Å, β = 91.7 °
   Li: 4 to 5 O at 1.94–2.47 Å
   Fe: 6 O at 1.97–2.55 Å
   P: 4 O at 1.53–1.54 Å
   C: 3 O at 1.28–1.29 Å
   O: 0 to 1 C at 1.28–1.29 Å, 1 to 3 Li at 1.94–2.47 Å, 0 to 1 Fe at 1.97–2.55 Å, 0 to 1 P at 1.53–1.54 Å
b) P-1, 133.7 Å³ per formula unit, relative energy 0.0 kcal/mol; a = 4.755 Å, b = 6.659 Å, c = 8.670 Å, α = 102.4 °, β = 93.9 °, γ = 90.3 °
   Li: 4 to 5 O at 1.89–2.35 Å
   Fe: 5 O at 2.02–2.17 Å
   P: 4 O at 1.52–1.55 Å
   C: 3 O at 1.26–1.30 Å
   O: 0 to 1 C at 1.26–1.30 Å, 1 to 3 Li at 1.89–2.35 Å, 0 to 1 Fe at 2.02–2.17 Å, 0 to 1 P at 1.52–1.55 Å
c) P1, 130.9 Å³ per formula unit, relative energy 2.5 kcal/mol; a = 6.373 Å, b = 8.429 Å, c = 9.808 Å, α = 95.0 °, β = 91.7 °, γ = 93.6 °
   Li: 3 to 5 O at 1.86–2.46 Å
   Fe: 6 O at 1.96–2.34 Å
   P: 4 O at 1.52–1.56 Å
   C: 3 O at 1.27–1.30 Å
   O: 0 to 1 C at 1.27–1.30 Å, 0 to 4 Li at 1.86–2.46 Å, 0 to 2 Fe at 1.96–2.34 Å, 0 to 1 P at 1.52–1.56 Å
d) P1, 133.3 Å³ per formula unit, relative energy 1.4 kcal/mol; a = 5.071 Å, b = 6.153 Å, c = 8.706 Å, α = 85.5 °, β = 80.2 °, γ = 86.9 °
   Li: 4 to 5 O at 1.90–2.39 Å
   Fe: 5 O at 1.97–2.21 Å
   P: 4 O at 1.53–1.55 Å
   C: 3 O at 1.27–1.29 Å
   O: 0 to 1 C at 1.27–1.29 Å, 1 to 3 Li at 1.90–2.39 Å, 0 to 1 Fe at 1.97–2.21 Å, 0 to 1 P at 1.53–1.55 Å

---

# LiFe2C3O9 polymorphs (±10 kJ/mol)

1) P1, 164.1 Å³ per formula unit, energy above the lowest 0.0 kJ/mol
   Li: 4 O at 1.99–2.18 Å
   Fe: 6 to 7 O at 1.96–2.58 Å
   C: 3 O at 1.25–1.32 Å
   O: 1 C at 1.25–1.32 Å, 1 to 2 Fe at 1.96–2.58 Å, 0 to 1 Li at 1.99–2.18 Å
2) P1, 148.5 Å³ per formula unit, energy above the lowest 12.6 kJ/mol
   Li: 5 O at 1.98–2.17 Å
   Fe: 6 to 7 O at 1.99–2.54 Å
   C: 3 O at 1.24–1.33 Å
   O: 1 C at 1.24–1.33 Å, 1 to 2 Fe at 1.99–2.54 Å, 0 to 1 Li at 1.98–2.17 Å

---

# FeCP2O8 polymorphs (±1.9 kcal/mol)

a) P-1, 177.2 Å³ per formula unit, energy above the lowest 24.4 kcal/mol
   Fe: 5 to 6 O at 1.88–2.25 Å
   P: 3 O at 1.45–1.61 Å, 1 C at 1.84–1.86 Å
   C: 1 O at 1.22 Å, 2 P at 1.84–1.86 Å
   O: 0 to 2 P at 1.45–1.61 Å, 0 to 1 Fe at 1.88–2.25 Å, 0 to 1 O at 1.21–1.22 Å, 0 to 1 C at 1.22 Å
b) P-1, 153.8 Å³ per formula unit, energy above the lowest 0.0 kcal/mol
   Fe: 5 to 6 O at 1.91–2.03 Å
   P: 3 to 4 O at 1.49–1.59 Å, 0 to 1 C at 1.85–2.01 Å
   C: 1 to 2 O at 1.16–1.37 Å, 1 to 2 P at 1.85–2.01 Å
   O: 0 to 1 P at 1.49–1.59 Å, 0 to 1 Fe at 1.91–2.03 Å, 0 to 1 C at 1.16–1.37 Å, 0 to 1 O at 1.21 Å